Relaxed crystal structure (computed, from a machine-learned potential, ±0.03 eV/atom)

### Cs3Cu5O4
Space group P2_1/c (No. 14), 48 atoms in the conventional cell
Cell: a = 10.268 Å, b = 7.549 Å, c = 14.675 Å, β = 106.60 °
Cs ×4; neighbours 5 O at 2.99–3.79 Å
Cs ×4; neighbours 4 O at 2.91–3.10 Å
Cs ×4; neighbours 4 O at 2.93–3.07 Å
Cu ×4; neighbours 2 O at 1.81–1.85 Å
Cu ×4; neighbours 2 O at 1.82 Å
Cu ×4; neighbours 2 O at 1.81–1.85 Å
Cu ×4; neighbours 2 O at 1.82–1.84 Å
Cu ×4; neighbours 2 O at 1.83 Å
O ×4; neighbours 2 Cu at 1.82 Å, 4 Cs at 2.99–3.14 Å
O ×4; neighbours 2 Cu at 1.81 Å, 4 Cs at 2.93–3.36 Å
O ×4; neighbours 3 Cu at 1.84 Å, 3 Cs at 2.97–3.79 Å
O ×4; neighbours 3 Cu at 1.83–1.84 Å, 2 Cs at 2.91–3.38 Å
Volume 272.5 Å³ per formula unit, formation energy -1.053 eV/atom